## Relaxed crystal structure (computed, from a machine-learned potential, ±0.9 kcal/mol per atom)

### CeUO4
Space group R-3m (No. 166), 18 atoms in the conventional cell
Cell: a = 3.876 Å, c = 18.544 Å
Ce ×3 at 0.0000 0.0000 0.0000; neighbours 8 O at 2.42–2.46 Å
U ×3 at 0.6667 0.3333 0.8333; neighbours 8 O at 2.16–2.32 Å
O ×6 at 0.6667 0.3333 0.9497; neighbours 1 U at 2.16 Å, 3 Ce at 2.42 Å
O ×6 at 0.3333 0.6667 0.7995; neighbours 3 U at 2.32 Å, 1 Ce at 2.46 Å
Volume 80.4 Å³ per formula unit, formation energy -528 kcal/mol